# Crystal structures (computed, from a machine-learned potential, ±3 kJ/mol per atom)

La3NdGa4O12
Space group C2 (No. 5), 40 atoms in the conventional cell
Cell: a = 9.424 Å, b = 5.507 Å, c = 9.437 Å, β = 109.53 °
La ×2 at 0.5000 0.3814 0.5000; neighbours 12 O at 2.39–3.12 Å
La ×4 at 0.2498 0.8699 0.2489; neighbours 12 O at 2.38–3.12 Å
Nd ×2 at 0.5000 0.8840 0.0000; neighbours 12 O at 2.34–3.16 Å
Ga ×4 at 0.8749 0.8752 0.1243; neighbours 6 O at 1.96–1.98 Å
Ga ×4 at 0.3749 0.8753 0.6258; neighbours 6 O at 1.96 Å
O ×2 at 0.5000 0.4587 0.0000; neighbours 2 Ga at 1.98 Å, 2 Nd at 2.34–3.16 Å, 2 La at 2.76 Å
O ×2 at 0.5000 0.9474 0.5000; neighbours 2 Ga at 1.97 Å, 4 La at 2.39–3.12 Å
O ×4 at 0.4814 0.6221 0.2706; neighbours 2 Ga at 1.96 Å, 3 La at 2.49–2.95 Å, 1 Nd at 2.99 Å
O ×4 at 0.4812 0.1199 0.7747; neighbours 2 Ga at 1.96 Å, 1 Nd at 2.45 Å, 3 La at 2.52–3.02 Å
O ×4 at 0.2740 0.1203 0.9802; neighbours 2 Ga at 1.96 Å, 2 Nd at 2.45–3.02 Å, 2 La at 2.51–2.96 Å
O ×4 at 0.7673 0.1291 0.4788; neighbours 2 Ga at 1.96 Å, 4 La at 2.50–2.99 Å
O ×4 at 0.7499 0.8025 0.2490; neighbours 2 Ga at 1.97 Å, 3 La at 2.38–3.12 Å, 1 Nd at 2.75 Å
Volume 230.8 Å³ per formula unit, formation energy -5947 kJ/mol

---

AgCrTiS4
Space group P1 (No. 1), 28 atoms in the conventional cell
Cell: a = 3.473 Å, b = 11.822 Å, c = 12.023 Å, α = 90.00 °, β = 89.49 °, γ = 89.32 °
Ti ×1 at 0.7789 0.8393 0.7056; neighbours 6 S at 2.28–2.59 Å
Ti ×1 at 0.2093 0.1611 0.2949; neighbours 6 S at 2.28–2.59 Å
Ti ×1 at 0.2184 0.6609 0.2051; neighbours 6 S at 2.28–2.59 Å
Ti ×1 at 0.7152 0.3390 0.7945; neighbours 6 S at 2.28–2.59 Å
Cr ×1 at 0.7702 0.8992 0.0762; neighbours 6 S at 2.36–2.45 Å
Cr ×1 at 0.2669 0.1010 0.9243; neighbours 6 S at 2.36–2.45 Å
Cr ×1 at 0.2355 0.6009 0.5757; neighbours 6 S at 2.36–2.45 Å
Cr ×1 at 0.7531 0.3991 0.4238; neighbours 6 S at 2.37–2.45 Å
Ag ×1 at 0.2417 0.8697 0.4126; neighbours 7 S at 2.68–2.83 Å
Ag ×1 at 0.7572 0.1303 0.5874; neighbours 7 S at 2.66–2.86 Å
Ag ×1 at 0.7452 0.6299 0.9121; neighbours 7 S at 2.67–2.90 Å
Ag ×1 at 0.2457 0.3699 0.0874; neighbours 7 S at 2.69–2.86 Å
S ×1 at 0.2333 0.9487 0.6224; neighbours 2 Ti at 2.28–2.50 Å, 3 Ag at 2.69–2.86 Å
S ×1 at 0.7537 0.0513 0.3776; neighbours 2 Ti at 2.28–2.49 Å, 3 Ag at 2.69–2.83 Å
S ×1 at 0.7680 0.5514 0.1221; neighbours 2 Ti at 2.28–2.49 Å, 3 Ag at 2.69–2.86 Å
S ×1 at 0.2502 0.4486 0.8772; neighbours 2 Ti at 2.28–2.49 Å, 3 Ag at 2.69–2.80 Å
S ×1 at 0.7694 0.9635 0.8826; neighbours 3 Cr at 2.42–2.45 Å, 1 Ti at 2.59 Å
S ×1 at 0.2637 0.0366 0.1182; neighbours 3 Cr at 2.43–2.45 Å, 1 Ti at 2.59 Å
S ×1 at 0.2497 0.5365 0.3820; neighbours 3 Cr at 2.43–2.45 Å, 1 Ti at 2.59 Å
S ×1 at 0.7413 0.4634 0.6176; neighbours 3 Cr at 2.43–2.45 Å, 1 Ti at 2.59 Å
S ×1 at 0.7584 0.7998 0.2552; neighbours 2 Ti at 2.35–2.58 Å, 1 Cr at 2.45 Å, 2 Ag at 2.68–2.72 Å
S ×1 at 0.2664 0.1999 0.7452; neighbours 2 Ti at 2.36–2.57 Å, 1 Cr at 2.45 Å, 2 Ag at 2.66–2.74 Å
S ×1 at 0.2334 0.7000 0.7549; neighbours 2 Ti at 2.35–2.59 Å, 1 Cr at 2.45 Å, 2 Ag at 2.67–2.73 Å
S ×1 at 0.7487 0.2998 0.2449; neighbours 2 Ti at 2.36–2.57 Å, 1 Cr at 2.45 Å, 2 Ag at 2.69–2.71 Å
S ×1 at 0.2789 0.7705 0.0329; neighbours 2 Cr at 2.36 Å, 1 Ti at 2.45 Å, 2 Ag at 2.72–2.90 Å
S ×1 at 0.7618 0.2298 0.9673; neighbours 2 Cr at 2.36 Å, 1 Ti at 2.45 Å, 2 Ag at 2.79–2.82 Å
S ×1 at 0.7295 0.7297 0.5329; neighbours 2 Cr at 2.36 Å, 1 Ti at 2.46 Å, 2 Ag at 2.77–2.83 Å
S ×1 at 0.2566 0.2704 0.4672; neighbours 2 Cr at 2.37 Å, 1 Ti at 2.45 Å, 2 Ag at 2.80 Å
Volume 123.4 Å³ per formula unit, formation energy -606 kJ/mol

---

SmAsO4
Space group I4_1/amd (No. 141), 24 atoms in the conventional cell, origin choice 2
Cell: a = 7.176 Å, c = 6.372 Å
Sm ×4 at 0.0000 0.2500 0.8750; neighbours 8 O at 2.36–2.47 Å
As ×4 at 0.0000 0.7500 0.6250; neighbours 4 O at 1.68 Å
O ×16 at 0.0000 0.4295 0.2052; neighbours 1 As at 1.68 Å, 2 Sm at 2.36–2.47 Å
Volume 82.0 Å³ per formula unit, formation energy -1560 kJ/mol
Same arrangement of atoms: LuAsO4, GdVO4, TmVO4, CaCrO4

---

MgFeAuO2
Space group R3m (No. 160), 15 atoms in the conventional cell
Cell: a = 2.998 Å, c = 23.928 Å
Mg ×3 at 0.3333 0.6667 0.4239; neighbours 3 O at 2.04 Å
Fe ×3 at 0.3333 0.6667 0.6502; neighbours 6 O at 1.92–2.28 Å
Au ×3 at 0.0000 0.0000 0.5141; neighbours 1 O at 2.44 Å
O ×3 at 0.0000 0.0000 0.6159; neighbours 3 Fe at 1.92 Å, 1 Au at 2.44 Å
O ×3 at 0.0000 0.0000 0.3792; neighbours 3 Mg at 2.04 Å, 3 Fe at 2.28 Å
Volume 62.1 Å³ per formula unit, formation energy -672 kJ/mol
Same arrangement of atoms: AgMgFeO2, MgCrPtO2, AgMgNiO2

* * *

# Polymorphs of NdGa3 (±3 kJ/mol)

A) P6_3/mmc, 79.5 Å³ per formula unit, relative energy 0.0 kJ/mol
   Nd: 12 Ga at 3.07–3.21 Å, 8 Nd at 4.32–4.48 Å
   Ga: 6 Ga at 2.76–2.78 Å, 4 Nd at 3.07–3.21 Å
B) Pm-3m, 80.0 Å³ per formula unit, relative energy 27.9 kJ/mol
   Nd: 12 Ga at 3.05 Å, 6 Nd at 4.31 Å
   Ga: 4 Nd at 3.05 Å, 8 Ga at 3.05 Å